Fe polymorphs (computed, from a machine-learned potential, ±0.15 kcal/mol)

a) P4_2/mnm, 12.2 Å³ per formula unit, energy above the lowest 4.5 kcal/mol
   Fe: 12 to 14 Fe at 2.27–3.27 Å

b) P1, 12.1 Å³ per formula unit, energy above the lowest 4.5 kcal/mol
   Fe: 12 to 16 Fe at 2.28–3.55 Å

c) Fm-3m, 12.1 Å³ per formula unit, energy above the lowest 3.4 kcal/mol
   Fe: 12 Fe at 2.58 Å

d) Im-3m, 11.5 Å³ per formula unit, energy above the lowest 0.0 kcal/mol
   Fe: 14 Fe at 2.46–2.84 Å